# Crystal structure (computed, from a machine-learned potential, ±0.03 eV per atom)

Mg14CoFeO16
Space group Pmmm (No. 47), 32 atoms in the conventional cell
Cell: a = 4.198 Å, b = 8.385 Å, c = 8.406 Å
Mg ×1 at 0.5000 0.0000 0.0000; neighbours 6 O at 2.06–2.10 Å
Mg ×1 at 0.5000 0.5000 0.0000; neighbours 6 O at 2.07–2.10 Å
Mg ×2 at 0.0000 0.7491 0.5000; neighbours 6 O at 2.09 Å
Mg ×2 at 0.0000 0.7500 0.0000; neighbours 6 O at 2.10 Å
Mg ×2 at 0.0000 0.0000 0.2494; neighbours 6 O at 2.10 Å
Mg ×2 at 0.0000 0.5000 0.2499; neighbours 6 O at 2.10 Å
Mg ×4 at 0.5000 0.7497 0.2493; neighbours 6 O at 2.09 Å
Fe ×1 at 0.5000 0.0000 0.5000; neighbours 6 O at 2.10–2.14 Å
Co ×1 at 0.5000 0.5000 0.5000; neighbours 6 O at 2.10–2.13 Å
O ×2 at 0.5000 0.0000 0.2448; neighbours 5 Mg at 2.06–2.10 Å, 1 Fe at 2.14 Å
O ×2 at 0.5000 0.5000 0.2468; neighbours 5 Mg at 2.07–2.10 Å, 1 Co at 2.13 Å
O ×4 at 0.0000 0.7499 0.2509; neighbours 6 Mg at 2.09 Å
O ×1 at 0.0000 0.0000 0.5000; neighbours 2 Fe at 2.10 Å, 4 Mg at 2.10 Å
O ×1 at 0.0000 0.5000 0.5000; neighbours 4 Mg at 2.09 Å, 2 Co at 2.10 Å
O ×1 at 0.0000 0.0000 0.0000; neighbours 6 Mg at 2.10 Å
O ×1 at 0.0000 0.5000 0.0000; neighbours 6 Mg at 2.10 Å
O ×2 at 0.5000 0.7501 0.5000; neighbours 1 Fe at 2.10 Å, 1 Co at 2.10 Å, 4 Mg at 2.10 Å
O ×2 at 0.5000 0.7495 0.0000; neighbours 6 Mg at 2.09 Å
Volume 295.9 Å³ per formula unit, formation energy -92.75 eV per formula unit